Crystal structures (computed, ±0.03 eV per atom)

LaF3
Space group Fm-3m (No. 225), 16 atoms in the conventional cell
Cell: a = 5.781 Å
La ×4 at 0.0000 0.5000 0.5000
F ×4 at 0.5000 0.0000 0.0000
F ×8 at 0.2500 0.2500 0.2500
Volume 48.3 Å³ per formula unit, formation energy -17.28 eV per formula unit
Same arrangement of atoms: LaH3

LaF3
Space group Pmmn (No. 59), 8 atoms in the conventional cell, origin choice 2
Cell: a = 4.131 Å, b = 5.238 Å, c = 4.576 Å
La ×2 at 0.2500 0.2500 0.2789
F ×4 at 0.7500 0.5034 0.1747
F ×2 at 0.7500 0.2500 0.6204
Volume 49.5 Å³ per formula unit, formation energy -17.48 eV per formula unit

LaF
Space group P6_3/mmc (No. 194), 4 atoms in the conventional cell
Cell: a = 4.312 Å, c = 5.367 Å
La ×2 at 0.3333 0.6667 0.2500
F ×2 at 0.3333 0.6667 0.7500
Volume 43.2 Å³ per formula unit, formation energy -5.00 eV per formula unit
Same arrangement of atoms: BaO, ErO, AcO, YbSe

LaF3
Space group P-3 (No. 147), 24 atoms in the conventional cell
Cell: a = 7.143 Å, c = 7.311 Å
La ×6 at 0.0017 0.3429 0.7490
F ×2 at 0.3333 0.6667 0.1894
F ×2 at 0.3333 0.6667 0.6752
F ×2 at 0.0000 0.0000 0.2437
F ×6 at 0.6372 0.6875 0.4165
F ×6 at 0.6244 0.9362 0.9205
Volume 53.8 Å³ per formula unit, formation energy -17.87 eV per formula unit
Same arrangement of atoms: CeF3, PrF3, NdF3

LaF3
Space group P6_3/mmc (No. 194), 8 atoms in the conventional cell
Cell: a = 4.132 Å, c = 7.316 Å
La ×2 at 0.6667 0.3333 0.7500
F ×4 at 0.3333 0.6667 0.9194
F ×2 at 0.0000 0.0000 0.2500
Volume 54.1 Å³ per formula unit, formation energy -17.79 eV per formula unit
Same arrangement of atoms: Li3N, PuF3, PuH3, ErH3

LiLa2S2O8F3
Space group C2/c (No. 15), 64 atoms in the conventional cell
Cell: a = 15.545 Å, b = 6.935 Å, c = 8.224 Å, β = 116.79 °
Li ×4 at 0.5000 0.0883 0.7500
La ×8 at 0.3793 0.4072 0.0321
S ×8 at 0.3287 0.9161 0.8467
O ×8 at 0.2326 0.9515 0.8347
O ×8 at 0.3836 0.2212 0.4931
O ×8 at 0.1159 0.5949 0.6233
O ×8 at 0.3079 0.8379 0.6649
F ×8 at 0.0479 0.9637 0.6651
F ×4 at 0.5000 0.8109 0.7500
Volume 197.9 Å³ per formula unit, formation energy -46.25 eV per formula unit

Sr5La2Mn8O18F6
Space group P1 (No. 1), 39 atoms in the conventional cell
Cell: a = 5.528 Å, b = 5.594 Å, c = 15.084 Å, α = 89.95 °, β = 89.81 °, γ = 89.76 °
Sr ×1 at 0.9988 0.4895 0.6248
Sr ×1 at 0.4929 0.9946 0.3745
Sr ×1 at 0.5079 0.9950 0.8750
Sr ×1 at 0.4993 0.9954 0.1244
Sr ×1 at 0.5006 0.0063 0.6249
La ×1 at 0.9816 0.5060 0.3711
La ×1 at 0.0246 0.5059 0.8790
Mn ×1 at 0.9985 0.0006 0.0051
Mn ×1 at 0.4971 0.4983 0.2443
Mn ×1 at 0.4912 0.4867 0.7510
Mn ×1 at 0.5044 0.4976 0.0055
Mn ×1 at 0.5092 0.4866 0.4986
Mn ×1 at 0.0012 0.0018 0.2446
Mn ×1 at 0.9861 0.0059 0.4993
Mn ×1 at 0.0146 0.0059 0.7506
O ×1 at 0.0041 0.9467 0.3771
O ×1 at 0.0070 0.9449 0.8732
O ×1 at 0.7249 0.2459 0.4862
O ×1 at 0.7437 0.2471 0.2694
O ×1 at 0.7749 0.2823 0.7649
O ×1 at 0.7337 0.7666 0.0018
O ×1 at 0.7685 0.7230 0.5064
O ×1 at 0.5067 0.4419 0.1249
O ×1 at 0.5071 0.4588 0.6252
O ×1 at 0.4872 0.5472 0.8732
O ×1 at 0.4966 0.5471 0.3771
O ×1 at 0.2276 0.2805 0.4880
O ×1 at 0.2612 0.2405 0.9830
O ×1 at 0.2775 0.2447 0.7608
O ×1 at 0.2623 0.7649 0.2455
O ×1 at 0.2308 0.7228 0.7403
O ×1 at 0.9936 0.0329 0.6251
O ×1 at 0.9914 0.0514 0.1247
F ×1 at 0.7590 0.2572 0.9717
F ×1 at 0.7195 0.7640 0.7397
F ×1 at 0.7475 0.7526 0.2466
F ×1 at 0.2448 0.2546 0.2751
F ×1 at 0.2787 0.7625 0.5136
F ×1 at 0.2447 0.7436 0.0090
Volume 466.5 Å³ per formula unit, formation energy -108.38 eV per formula unit

Sr3La2Mn6O12F6
Space group P1 (No. 1), 58 atoms in the conventional cell
Cell: a = 5.674 Å, b = 5.722 Å, c = 22.394 Å, α = 89.82 °, β = 89.88 °, γ = 87.29 °
Sr ×1 at 0.4961 0.0155 0.0848
Sr ×1 at 0.4899 0.0147 0.4188
Sr ×1 at 0.4876 0.0206 0.7446
Sr ×1 at 0.0085 0.4808 0.0951
Sr ×1 at 0.9994 0.4858 0.4271
Sr ×1 at 0.0082 0.4822 0.7405
La ×1 at 0.9850 0.4968 0.9195
La ×1 at 0.5209 0.9851 0.2480
La ×1 at 0.5173 0.9911 0.5828
La ×1 at 0.5045 0.0009 0.9225
Mn ×1 at 0.0132 0.0099 0.0017
Mn ×1 at 0.0073 0.0247 0.1712
Mn ×1 at 0.0173 0.9859 0.3327
Mn ×1 at 0.0031 0.0248 0.5020
Mn ×1 at 0.0012 0.0017 0.6620
Mn ×1 at 0.4974 0.4709 0.1709
Mn ×1 at 0.4928 0.4724 0.5014
Mn ×1 at 0.4997 0.4793 0.8317
Mn ×1 at 0.4840 0.4958 0.0017
Mn ×1 at 0.4769 0.5180 0.3320
Mn ×1 at 0.5007 0.5068 0.6616
Mn ×1 at 0.0029 0.0236 0.8321
O ×1 at 0.9493 0.9516 0.2518
O ×1 at 0.9535 0.9508 0.5817
O ×1 at 0.9579 0.9414 0.9158
O ×1 at 0.2297 0.2732 0.9828
O ×1 at 0.2848 0.2355 0.1784
O ×1 at 0.2638 0.2047 0.5111
O ×1 at 0.2766 0.1969 0.8484
O ×1 at 0.7277 0.2244 0.9946
O ×1 at 0.7487 0.2190 0.1662
O ×1 at 0.7280 0.2469 0.4985
O ×1 at 0.7079 0.2139 0.6636
O ×1 at 0.7875 0.3169 0.8361
O ×1 at 0.4554 0.4650 0.0842
O ×1 at 0.4500 0.4629 0.4145
O ×1 at 0.4619 0.4697 0.7492
O ×1 at 0.5368 0.5623 0.5812
O ×1 at 0.5378 0.5526 0.2512
O ×1 at 0.5387 0.5613 0.9155
O ×1 at 0.3115 0.8161 0.3322
O ×1 at 0.2918 0.7999 0.6653
O ×1 at 0.2885 0.7867 0.9982
O ×1 at 0.0329 0.0469 0.4152
O ×1 at 0.0361 0.0338 0.0845
O ×1 at 0.0366 0.0406 0.7500
F ×1 at 0.2390 0.2695 0.3168
F ×1 at 0.2268 0.2777 0.6542
F ×1 at 0.7064 0.2012 0.3329
F ×1 at 0.2557 0.7716 0.1664
F ×1 at 0.2577 0.7349 0.4951
F ×1 at 0.1971 0.6784 0.8327
F ×1 at 0.7936 0.7067 0.0128
F ×1 at 0.7191 0.7366 0.1537
F ×1 at 0.7773 0.7229 0.3531
F ×1 at 0.7460 0.7766 0.4861
F ×1 at 0.7614 0.7441 0.6843
F ×1 at 0.7122 0.8213 0.8235
Volume 363.2 Å³ per formula unit, formation energy -83.53 eV per formula unit